Relaxed crystal structures (computed, machine-learned potential, ±0.05 eV per atom)

### RhSi2P3O13
Space group P321 (No. 150), 38 atoms in the conventional cell
Cell: a = 8.072 Å, c = 8.697 Å
Si ×2 at 0.3333 0.6667 0.4989
Si ×2 at 0.3333 0.6667 0.8647
P ×3 at 0.2806 0.0000 0.5000
P ×3 at 0.2869 0.2869 0.0000
Rh ×2 at 0.0000 0.0000 0.7542
O ×6 at 0.3248 0.8478 0.4289
O ×6 at 0.3360 0.4815 0.9263
O ×6 at 0.1387 0.9004 0.6262
O ×6 at 0.1399 0.2432 0.1225
O ×2 at 0.3333 0.6667 0.6813
Volume 245.4 Å³ per formula unit, formation energy -46.73 eV per formula unit

### MgUO4
Space group Cmmm (No. 65), 12 atoms in the conventional cell
Cell: a = 6.510 Å, b = 6.600 Å, c = 3.461 Å
Mg ×2 at 0.0000 0.0000 0.5000
U ×2 at 0.0000 0.5000 0.0000
O ×4 at 0.0000 0.6938 0.5000
O ×4 at 0.2028 0.0000 0.0000
Volume 74.4 Å³ per formula unit, formation energy -19.48 eV per formula unit

### LaPO4
Space group I4_1/amd (No. 141), 24 atoms in the conventional cell, origin choice 2
Cell: a = 7.195 Å, c = 6.296 Å
La ×4 at 0.5000 0.7500 0.8750
P ×4 at 0.0000 0.7500 0.1250
O ×16 at 0.0000 0.5808 0.2749
Volume 81.5 Å³ per formula unit, formation energy -20.17 eV per formula unit

### EuAs3
Space group C2/m (No. 12), 16 atoms in the conventional cell
Cell: a = 9.454 Å, b = 7.567 Å, c = 5.725 Å, β = 112.54 °
Eu ×4 at 0.6643 0.0000 0.8305
As ×4 at 0.0075 0.0000 0.7191
As ×8 at 0.6375 0.2274 0.3018
Volume 94.6 Å³ per formula unit, formation energy -2.92 eV per formula unit

### CeCoRhSi2
Space group I-4m2 (No. 119), 10 atoms in the conventional cell
Cell: a = 4.008 Å, c = 10.035 Å
Ce ×2 at 0.5000 0.5000 0.0000
Co ×2 at 0.5000 0.0000 0.7500
Si ×4 at 0.5000 0.5000 0.6264
Rh ×2 at 0.0000 0.5000 0.7500
Volume 80.6 Å³ per formula unit, formation energy -4.72 eV per formula unit

### LaN2Cl5
Space group Pnma (No. 62), 32 atoms in the conventional cell
Cell: a = 9.439 Å, b = 8.195 Å, c = 10.690 Å
La ×4 at 0.0108 0.7500 0.0960
N ×8 at 0.4978 0.0334 0.9550
Cl ×4 at 0.1103 0.7500 0.8011
Cl ×8 at 0.1595 0.0399 0.0513
Cl ×4 at 0.8153 0.7500 0.6603
Cl ×4 at 0.2691 0.7500 0.2570
Volume 206.7 Å³ per formula unit, formation energy -10.44 eV per formula unit